Relaxed crystal structures (calculated, from a machine-learned potential, ±5 kJ/mol per atom)

Tl3B
Space group Pm-3m (No. 221), 4 atoms in the conventional cell
Cell: a = 4.534 Å
Tl ×3; neighbours 8 Tl at 3.21 Å
B ×1
Volume 93.2 Å³ per formula unit, formation energy 376 kJ/mol

Tl3B
Space group Fm-3m (No. 225), 16 atoms in the conventional cell
Cell: a = 7.198 Å
Tl ×8; neighbours 10 Tl at 3.12–3.60 Å
Tl ×4; neighbours 8 Tl at 3.12 Å
B ×4
Volume 93.2 Å³ per formula unit, formation energy 372 kJ/mol

TmB6
Space group Pm-3m (No. 221), 7 atoms in the conventional cell
Cell: a = 4.094 Å
Tm ×1; neighbours 24 B at 3.01 Å, 6 Tm at 4.09 Å
B ×6; neighbours 5 B at 1.64–1.74 Å, 4 Tm at 3.01 Å
Volume 68.6 Å³ per formula unit, formation energy -264 kJ/mol

TmB2
Space group P6/mmm (No. 191), 3 atoms in the conventional cell
Cell: a = 3.249 Å, c = 3.741 Å
Tm ×1; neighbours 12 B at 2.65 Å, 8 Tm at 3.25–3.74 Å
B ×2; neighbours 3 B at 1.88 Å, 6 Tm at 2.65 Å
Volume 34.2 Å³ per formula unit, formation energy -211 kJ/mol